Polymorphs of CaH8Br2O12 (computed, ±7 meV/atom)

A) P1, 309.0 Å³ per formula unit, relative energy 65 meV/atom; a = 5.398 Å, b = 10.138 Å, c = 11.674 Å, α = 97.1 °, β = 93.3 °, γ = 101.9 °
   Ca: 5 to 7 O at 2.22–2.98 Å
   H: 1 O at 0.96–1.04 Å
   Br: 1 to 2 O at 1.80–2.13 Å
   O: 0 to 2 O at 1.20–1.38 Å, 0 to 1 Ca at 2.22–2.98 Å, 0 to 2 H at 0.96–1.04 Å, 0 to 1 Br at 1.80–2.13 Å

B) P-1, 253.5 Å³ per formula unit, relative energy 0 meV/atom; a = 5.483 Å, b = 7.950 Å, c = 11.785 Å, α = 80.8 °, β = 88.6 °, γ = 89.8 °
   Ca: 8 O at 2.34–2.59 Å
   H: 1 O at 0.96 Å
   Br: 4 O at 1.60–1.62 Å
   O: 0 to 2 H at 0.96 Å, 0 to 1 Ca at 2.34–2.59 Å, 0 to 1 Br at 1.60–1.62 Å

Polymorphs of CaH8Cl2O4

a) P2_1/c, 172.5 Å³ per formula unit, energy above the lowest 7 meV/atom; a = 8.929 Å, b = 10.157 Å, c = 12.730 Å, β = 116.3 °
   Ca: 1 to 6 Cl at 2.70–2.85 Å, 0 to 7 O at 2.37–2.68 Å
   H: 1 O at 0.97 Å
   Cl: 1 to 2 Ca at 2.70–2.85 Å
   O: 2 H at 0.97 Å, 1 to 2 Ca at 2.37–2.68 Å
b) P-1, 157.9 Å³ per formula unit, energy above the lowest 0 meV/atom; a = 6.283 Å, b = 6.562 Å, c = 8.296 Å, α = 93.5 °, β = 96.5 °, γ = 110.8 °
   Ca: 5 O at 2.34–2.77 Å, 3 Cl at 2.82–2.94 Å
   H: 1 O at 0.97 Å
   Cl: 1 to 2 Ca at 2.82–2.94 Å
   O: 2 H at 0.97 Å, 1 to 2 Ca at 2.34–2.77 Å
c) P2_1/c, 189.7 Å³ per formula unit, energy above the lowest 10 meV/atom; a = 6.121 Å, b = 7.491 Å, c = 8.841 Å, β = 110.7 °
   Ca: 4 O at 2.33 Å, 2 Cl at 2.74 Å
   H: 1 O at 0.97 Å
   Cl: 1 Ca at 2.74 Å
   O: 2 H at 0.97 Å, 1 Ca at 2.33 Å